Crystal structures (computed, from a machine-learned potential, ±1.2 kcal/mol per atom)

### Rb5NO5
Space group P1 (No. 1), 11 atoms in the conventional cell
Cell: a = 3.508 Å, b = 4.449 Å, c = 15.472 Å, α = 87.10 °, β = 83.65 °, γ = 89.95 °
Rb ×1 at 0.7883 0.1460 0.0367; neighbours 5 O at 2.83–2.92 Å
Rb ×1 at 0.2161 0.6193 0.1890; neighbours 5 O at 2.87–3.03 Å
Rb ×1 at 0.1307 0.0867 0.3735; neighbours 6 O at 2.92–3.03 Å
Rb ×1 at 0.8770 0.6711 0.8547; neighbours 6 O at 2.74–3.70 Å
Rb ×1 at 0.0228 0.5418 0.5807; neighbours 8 O at 2.74–3.22 Å
N ×1 at 0.4400 0.0501 0.7218; neighbours 2 O at 1.26 Å
O ×1 at 0.4937 0.0239 0.6409; neighbours 1 N at 1.26 Å, 4 Rb at 2.95–3.01 Å
O ×1 at 0.7021 0.1137 0.2212; neighbours 7 Rb at 2.83–2.93 Å
O ×1 at 0.4336 0.3157 0.7459; neighbours 1 N at 1.26 Å, 6 Rb at 2.93–3.70 Å
O ×1 at 0.5965 0.5758 0.4422; neighbours 6 Rb at 2.74–3.03 Å
O ×1 at 0.3102 0.6555 0.9916; neighbours 7 Rb at 2.74–3.03 Å
Volume 239.7 Å³ per formula unit, formation energy -239 kcal/mol

---

### Pb2P4O15
Space group P-1 (No. 2), 42 atoms in the conventional cell
Cell: a = 7.420 Å, b = 9.452 Å, c = 10.378 Å, α = 67.73 °, β = 71.02 °, γ = 67.97 °
P ×2 at 0.6017 0.8717 0.7390; neighbours 4 O at 1.47–1.60 Å
P ×2 at 0.2105 0.8369 0.7674; neighbours 4 O at 1.47–1.59 Å
P ×2 at 0.4248 0.5325 0.7132; neighbours 4 O at 1.47–1.61 Å
P ×2 at 0.7716 0.5380 0.7680; neighbours 4 O at 1.46–1.60 Å
Pb ×2 at 0.7263 0.1430 0.8864; neighbours 7 O at 2.23–3.06 Å
Pb ×2 at 0.0637 0.7622 0.5331; neighbours 5 O at 1.93–2.20 Å
O ×2 at 0.4082 0.8900 0.6905; neighbours 2 P at 1.59 Å
O ×2 at 0.2906 0.6474 0.8124; neighbours 2 P at 1.59–1.61 Å
O ×2 at 0.6338 0.5707 0.6638; neighbours 2 P at 1.59 Å
O ×2 at 0.6626 0.6877 0.8302; neighbours 2 P at 1.60 Å
O ×2 at 0.7533 0.8972 0.6011; neighbours 1 P at 1.51 Å, 1 Pb at 2.20 Å
O ×2 at 0.5585 0.9678 0.8343; neighbours 1 P at 1.47 Å, 2 Pb at 2.69–3.06 Å
O ×2 at 0.0988 0.8969 0.8905; neighbours 1 P at 1.47 Å, 2 Pb at 2.85–2.87 Å
O ×2 at 0.0967 0.8882 0.6504; neighbours 1 P at 1.53 Å, 1 Pb at 2.11 Å
O ×2 at 0.3472 0.5990 0.5791; neighbours 1 P at 1.50 Å, 1 Pb at 2.17 Å
O ×2 at 0.4436 0.3662 0.8007; neighbours 1 P at 1.47 Å, 1 Pb at 2.47 Å
O ×2 at 0.7724 0.3898 0.8847; neighbours 1 P at 1.46 Å, 1 Pb at 2.47 Å
O ×2 at 0.9687 0.5596 0.6740; neighbours 1 P at 1.51 Å, 1 Pb at 2.13 Å
O ×2 at 0.7076 0.7534 0.3566; neighbours 1 O at 1.21 Å
O ×2 at 0.7955 0.7809 0.2338; neighbours 1 O at 1.21 Å
O ×2 at 0.8948 0.2251 0.6640; neighbours 2 Pb at 1.93–2.23 Å
Volume 305.0 Å³ per formula unit, formation energy -883 kcal/mol

---

### Zr2ReCo
Space group Fm-3m (No. 225), 16 atoms in the conventional cell
Cell: a = 6.474 Å
Zr ×8 at 0.2500 0.2500 0.7500; neighbours 4 Re at 2.80 Å, 4 Co at 2.80 Å, 6 Zr at 3.24 Å
Co ×4 at 0.0000 0.5000 0.0000; neighbours 8 Zr at 2.80 Å, 6 Re at 3.24 Å
Re ×4 at 0.0000 0.0000 0.0000; neighbours 8 Zr at 2.80 Å, 6 Co at 3.24 Å
Volume 67.8 Å³ per formula unit, formation energy -27 kcal/mol
Same arrangement of atoms: HfTaOs2, YbYRh2, YErRu2, CrFe2Sb

---

### Cs4Pr6C2I13
Space group I4_1/amd (No. 141), 100 atoms in the conventional cell, origin choice 2
Cell: a = 17.762 Å, c = 12.474 Å
Cs ×16 at 0.1557 0.9057 0.1250; neighbours 10 I at 3.91–4.35 Å
Pr ×8 at 0.0000 0.7500 0.3874; neighbours 1 C at 2.26 Å, 5 I at 3.10–3.27 Å
Pr ×16 at 0.0000 0.6095 0.6242; neighbours 2 C at 2.59 Å, 5 I at 3.17–3.30 Å
C ×8 at 0.0000 0.7500 0.5686; neighbours 1 C at 1.41 Å, 5 Pr at 2.26–2.60 Å
I ×4 at 0.0000 0.2500 0.8750; neighbours 2 Pr at 3.27 Å, 4 Cs at 3.91 Å
I ×16 at 0.6749 0.4249 0.1250; neighbours 2 Pr at 3.17 Å, 3 Cs at 4.26–4.35 Å
I ×16 at 0.0000 0.5716 0.8814; neighbours 2 Pr at 3.18–3.28 Å, 4 Cs at 4.04–4.13 Å
I ×16 at 0.0000 0.5761 0.3663; neighbours 3 Pr at 3.10–3.30 Å, 2 Cs at 4.10 Å
Volume 983.8 Å³ per formula unit, formation energy -882 kcal/mol